# Relaxed crystal structures (calculated, ±0.05 eV per atom)

Na2B29
Space group Imm2 (No. 44), 62 atoms in the conventional cell
Cell: a = 5.847 Å, b = 10.282 Å, c = 8.269 Å
Na ×2 at 0.5000 0.5000 0.8369
Na ×2 at 0.0000 0.5000 0.6446
B ×2 at 0.5000 0.5000 0.2463
B ×4 at 0.0000 0.6297 0.3694
B ×4 at 0.5000 0.3470 0.3394
B ×4 at 0.0000 0.3463 0.1597
B ×8 at 0.6618 0.3037 0.6622
B ×8 at 0.3407 0.8030 0.3323
B ×4 at 0.5000 0.4164 0.5392
B ×4 at 0.5000 0.9161 0.4595
B ×8 at 0.7450 0.3321 0.4559
B ×8 at 0.2540 0.8301 0.5377
B ×4 at 0.0000 0.8950 0.6046
Volume 248.6 Å³ per formula unit, formation energy 0.26 eV per formula unit

NaB
Space group Fm-3m (No. 225), 8 atoms in the conventional cell
Cell: a = 5.359 Å
Na ×4 at 0.0000 0.5000 0.0000
B ×4 at 0.0000 0.0000 0.0000
Volume 38.5 Å³ per formula unit, formation energy 3.61 eV per formula unit

NaNdB6O13
Space group P-1 (No. 2), 42 atoms in the conventional cell
Cell: a = 6.767 Å, b = 8.213 Å, c = 9.409 Å, α = 75.57 °, β = 76.10 °, γ = 83.78 °
Na ×2 at 0.9034 0.4150 0.3958
Nd ×2 at 0.2398 0.6924 0.1242
B ×2 at 0.7334 0.6769 0.0613
B ×2 at 0.6342 0.6675 0.8307
B ×2 at 0.9589 0.8958 0.8863
B ×2 at 0.3237 0.8199 0.7576
B ×2 at 0.9350 0.8455 0.3285
B ×2 at 0.4641 0.3783 0.3779
O ×2 at 0.0338 0.9342 0.1839
O ×2 at 0.7844 0.8514 0.9843
O ×2 at 0.3604 0.7119 0.6492
O ×2 at 0.7429 0.5880 0.9341
O ×2 at 0.1231 0.7868 0.8615
O ×2 at 0.8885 0.5890 0.1444
O ×2 at 0.2281 0.0751 0.5882
O ×2 at 0.4654 0.7679 0.8609
O ×2 at 0.3057 0.3818 0.3051
O ×2 at 0.3606 0.9957 0.6920
O ×2 at 0.5445 0.6645 0.1617
O ×2 at 0.4123 0.4851 0.4762
O ×2 at 0.0204 0.6939 0.3723
Volume 245.5 Å³ per formula unit, formation energy -49.95 eV per formula unit